Relaxed crystal structure (computed, machine-learned potential, ±0.7 kcal/mol per atom)

BiVO4
Space group I4_1/amd (No. 141), 24 atoms in the conventional cell, origin choice 2
Cell: a = 7.276 Å, c = 6.405 Å
V ×4 at 0.0000 0.7500 0.1250
Bi ×4 at 0.5000 0.7500 0.8750
O ×16 at 0.8183 0.2500 0.0458
Volume 84.8 Å³ per formula unit, formation energy −268 kcal/mol

* * *

Relaxed crystal structures (±0.03 eV per atom)

BiVO3
Space group Pnma (No. 62), 20 atoms in the conventional cell
Cell: a = 5.640 Å, b = 7.708 Å, c = 5.425 Å
V ×4 at 0.5000 0.5000 0.0000
Bi ×4 at 0.9612 0.7500 0.0101
O ×4 at 0.4781 0.2500 0.0948
O ×8 at 0.2030 0.9549 0.1904
Volume 59.0 Å³ per formula unit, formation energy -9.29 eV per formula unit

BiVO4
Space group C2/c (No. 15), 24 atoms in the conventional cell
Cell: a = 7.225 Å, b = 11.653 Å, c = 5.062 Å, β = 134.08 °
V ×4 at 0.5000 0.6318 0.7500
Bi ×4 at 0.0000 0.6366 0.7500
O ×8 at 0.7637 0.9482 0.8835
O ×8 at 0.1509 0.7895 0.1405
Volume 76.5 Å³ per formula unit, formation energy -11.71 eV per formula unit

Bi24V2O41
Space group P222 (No. 16), 67 atoms in the conventional cell
Cell: a = 10.166 Å, b = 10.176 Å, c = 10.197 Å
V ×1 at 0.5000 0.0000 0.0000
V ×1 at 0.0000 0.5000 0.5000
Bi ×4 at 0.9742 0.8213 0.6777
Bi ×4 at 0.8224 0.5173 0.8301
Bi ×4 at 0.8352 0.8341 0.0170
Bi ×4 at 0.6791 0.6759 0.5270
Bi ×4 at 0.6751 0.0273 0.6770
Bi ×4 at 0.5280 0.6806 0.1760
O ×4 at 0.9951 0.2491 0.8679
O ×4 at 0.9023 0.4010 0.5960
O ×4 at 0.8639 0.9905 0.7435
O ×4 at 0.7999 0.6994 0.7013
O ×4 at 0.7599 0.6310 0.9949
O ×4 at 0.7479 0.1350 0.5080
O ×4 at 0.7030 0.2006 0.7960
O ×4 at 0.6340 0.4903 0.7548
O ×4 at 0.5959 0.9031 0.9002
O ×4 at 0.5093 0.7466 0.6342
O ×1 at 0.0000 0.0000 0.0000
Volume 1054.9 Å³ per formula unit, formation energy -90.04 eV per formula unit

Bi8V2O17
Space group P1 (No. 1), 27 atoms in the conventional cell
Cell: a = 4.255 Å, b = 4.884 Å, c = 23.713 Å, α = 94.22 °, β = 91.07 °, γ = 115.40 °
V ×1 at 0.8499 0.3342 0.6004
V ×1 at 0.9572 0.4436 0.7946
Bi ×1 at 0.9125 0.9861 0.0049
Bi ×1 at 0.7156 0.3908 0.1072
Bi ×1 at 0.0719 0.0781 0.2042
Bi ×1 at 0.6980 0.4424 0.3065
Bi ×1 at 0.8247 0.0051 0.4010
Bi ×1 at 0.4444 0.4161 0.5002
Bi ×1 at 0.5377 0.7411 0.7044
Bi ×1 at 0.4626 0.4390 0.9096
O ×1 at 0.1758 0.2731 0.1262
O ×1 at 0.5256 0.9609 0.0624
O ×1 at 0.6591 0.2256 0.1916
O ×1 at 0.0144 0.9121 0.3223
O ×1 at 0.3014 0.4865 0.2589
O ×1 at 0.5177 0.5350 0.3902
O ×1 at 0.8893 0.2762 0.5225
O ×1 at 0.2151 0.9805 0.4555
O ×1 at 0.0992 0.6892 0.6219
O ×1 at 0.4321 0.3199 0.5896
O ×1 at 0.9939 0.6903 0.7422
O ×1 at 0.8400 0.1230 0.6553
O ×1 at 0.3527 0.4533 0.7942
O ×1 at 0.6679 0.0819 0.7721
O ×1 at 0.5872 0.8994 0.9313
O ×1 at 0.9281 0.5467 0.8665
O ×1 at 0.7400 0.5110 0.9920
Volume 443.3 Å³ per formula unit, formation energy -37.98 eV per formula unit